Isostructural XCdHg2, X = Pr, Pm, Ho, Er, Tm, Yb and Lu, Fm-3m (No. 225) (computed, ±5 kJ/mol per atom)

- PrCdHg2: a 7.194 Å, volume per formula unit 93.1 Å³, formation energy from the elements -213 kJ/mol
- PmCdHg2: a 7.143 Å, volume per formula unit 91.1 Å³, formation energy from the elements -210 kJ/mol
- HoCdHg2: a 7.035 Å, volume per formula unit 87.0 Å³, formation energy from the elements -194 kJ/mol
- ErCdHg2: a 7.020 Å, volume per formula unit 86.5 Å³, formation energy from the elements -189 kJ/mol
- TmCdHg2: a 7.011 Å, volume per formula unit 86.2 Å³, formation energy from the elements -183 kJ/mol
- YbCdHg2: a 7.108 Å, volume per formula unit 89.8 Å³, formation energy from the elements -179 kJ/mol
- LuCdHg2: a 6.975 Å, volume per formula unit 84.8 Å³, formation energy from the elements -169 kJ/mol

Mg2CdHg polymorphs (±7 meV/atom)

1) Fm-3m, 81.0 Å³ per formula unit, relative energy 0 meV/atom; a = 6.869 Å
   Mg (0.750, 0.250, 0.250): 4 Hg at 2.97 Å, 4 Cd at 2.97 Å, 6 Mg at 3.43 Å
   Cd (0.500, 0.000, 0.000): 8 Mg at 2.97 Å, 6 Hg at 3.43 Å
   Hg (0.500, 0.500, 0.000): 8 Mg at 2.97 Å, 6 Cd at 3.43 Å

2) I4/mmm, 81.0 Å³ per formula unit, relative energy 0 meV/atom; a = 4.874 Å, c = 6.820 Å
   Mg (0.500, 0.000, 0.250): 4 Hg at 2.97 Å, 4 Cd at 2.97 Å, 6 Mg at 3.41–3.45 Å
   Cd (0.500, 0.500, 0.500): 8 Mg at 2.97 Å, 6 Hg at 3.41–3.45 Å
   Hg (0.500, 0.500, 0.000): 8 Mg at 2.97 Å, 6 Cd at 3.41–3.45 Å

Isostructural TCeHg2, T = La, Pr, Nd and Yb, Fm-3m (No. 225) (±5 kJ/mol per atom)

compound  a (Å)  volume per formula unit (Å³)  T–Hg distance (Å)  formation energy from the elements (kJ/mol)
LaCeHg2   7.668  112.7                         3.32               -225
PrCeHg2   7.590  109.3                         3.29               -231
NdCeHg2   7.572  108.5                         3.28               -232
YbCeHg2   7.540  107.2                         3.26               -247

Isostructural JCeHg2, J = Mg, Ca and Sr, Fm-3m (No. 225) (±0.05 eV per atom)

| compound | a (Å) | volume per formula unit (Å³) | J–Hg distance (Å) | energy of formation (eV per formula unit) |
| --- | --- | --- | --- | --- |
| MgCeHg2 | 7.257 | 95.5 | 3.14 | -2.32 |
| CaCeHg2 | 7.547 | 107.5 | 3.27 | -2.51 |
| SrCeHg2 | 7.725 | 115.2 | 3.34 | -2.29 |

Mixtures of solids and their lowest-energy products at 0 K

HgCl2 + 2 Na = Hg + 2 NaCl
Formation energies (eV): HgCl2 -2.383; Na 0.000; Hg 0.000; NaCl -4.278.
ΔE = 1×(0.000) + 2×(-4.278) − 1×(-2.383) − 2×(0.000) ≈ -6.17 ± 0.1 eV

SrF2 + Hf: no products of lower energy found

2 Rh2O3 + 3 Tc = 4 Rh + 3 TcO2
Formation energies (eV): Rh2O3 -4.285; Tc 0.000; Rh 0.000; TcO2 -4.647.
ΔE = 4×(0.000) + 3×(-4.647) − 2×(-4.285) − 3×(0.000) ≈ -5.37 ± 0.3 eV

Relaxed crystal structures (±3 kJ/mol per atom)

### HgN3S4Cl3
Space group P2_1/c (No. 14), 44 atoms in the conventional cell
Cell: a = 6.156 Å, b = 17.114 Å, c = 9.525 Å, β = 109.03 °
Hg ×4 at 0.7897 0.5694 0.0654; neighbours 5 Cl at 2.36–3.20 Å
S ×4 at 0.2993 0.5402 0.5956; neighbours 2 N at 1.55–1.57 Å
S ×4 at 0.3384 0.7366 0.0350; neighbours 1 N at 1.56 Å, 1 S at 2.08 Å
S ×4 at 0.0621 0.8297 0.1835; neighbours 2 N at 1.54–1.57 Å
S ×4 at 0.4952 0.8289 0.9638; neighbours 1 N at 1.57 Å, 1 S at 2.08 Å
N ×4 at 0.5641 0.0895 0.9832; neighbours 2 S at 1.55–1.57 Å
N ×4 at 0.1340 0.5837 0.6656; neighbours 2 S at 1.57 Å
N ×4 at 0.1683 0.7363 0.6165; neighbours 2 S at 1.54–1.56 Å
Cl ×4 at 0.3528 0.3240 0.1291; neighbours 1 Hg at 2.54 Å
Cl ×4 at 0.7178 0.4525 0.9194; neighbours 3 Hg at 2.39–3.20 Å
Cl ×4 at 0.8951 0.8688 0.7994; neighbours 1 Hg at 2.36 Å
Volume 237.2 Å³ per formula unit, formation energy 105 kJ/mol

### Hg5Cl4O4
Space group P-1 (No. 2), 13 atoms in the conventional cell
Cell: a = 5.309 Å, b = 6.716 Å, c = 7.683 Å, α = 98.96 °, β = 94.72 °, γ = 104.92 °
Hg ×2 at 0.3378 0.2224 0.6768; neighbours 2 O at 2.10–2.15 Å, 5 Cl at 2.72–3.14 Å
Hg ×2 at 0.2707 0.7099 0.6829; neighbours 2 O at 2.02 Å, 2 Cl at 3.07–3.09 Å
Hg ×1 at 0.0000 0.0000 0.0000; neighbours 2 O at 2.02 Å, 4 Cl at 3.06–3.23 Å
Cl ×2 at 0.2239 0.9127 0.3513; neighbours 5 Hg at 2.72–3.09 Å
Cl ×2 at 0.7534 0.5060 0.9922; neighbours 4 Hg at 3.04–3.23 Å
O ×2 at 0.2781 0.9841 0.8382; neighbours 3 Hg at 2.02–2.15 Å
O ×2 at 0.7085 0.5530 0.4758; neighbours 2 Hg at 2.02–2.10 Å
Volume 259.3 Å³ per formula unit, formation energy -460 kJ/mol

Hg–Cl compounds (±0.7 kcal/mol per atom of the compound)

{"compound": "Hg2Cl2", "Cl per Hg": "1.00", "formation energy per Hg (kcal/mol)": "-31", "formation energy per Cl (kcal/mol)": "-31"}
{"compound": "HgCl2", "Cl per Hg": "2.00", "formation energy per Hg (kcal/mol)": "-55", "formation energy per Cl (kcal/mol)": "-27"}

Hg2Cl2 + Cl2 → 2 HgCl2: -47 ± 3 kcal/mol, or -24 per Cl

MgHg3Cl8O6 polymorphs (±12 kJ/mol)

a) P-1, 414.6 Å³ per formula unit, relative energy 0.0 kJ/mol
   Mg: 6 O at 2.06–2.10 Å, 2 Cl at 2.68 Å
   Hg: 2 to 3 Cl at 2.25–3.21 Å
   Cl: 0 to 2 Hg at 2.25–3.21 Å, 0 to 3 O at 1.47–1.50 Å, 0 to 1 Mg at 2.68 Å
   O: 1 Cl at 1.47–1.50 Å, 1 Mg at 2.06–2.10 Å

b) P-1, 431.6 Å³ per formula unit, relative energy 69.4 kJ/mol
   Mg: 4 O at 1.98–2.38 Å, 2 Cl at 2.44 Å
   Hg: 4 to 5 Cl at 2.27–3.23 Å, 0 to 1 O at 2.31 Å
   Cl: 0 to 1 O at 1.68 Å, 1 to 2 Hg at 2.27–3.23 Å, 0 to 1 Mg at 2.44 Å
   O: 0 to 1 O at 1.20 Å, 0 to 1 Mg at 1.98–2.38 Å, 0 to 1 Cl at 1.68 Å, 0 to 1 Hg at 2.31 Å

Relaxed crystal structure (±3 kJ/mol per atom)

### KHg5Cl11
Space group C2/m (No. 12), 34 atoms in the conventional cell
Cell: a = 11.566 Å, b = 13.922 Å, c = 6.384 Å, β = 118.01 °
K ×2; neighbours 10 Cl at 3.19–3.60 Å
Hg ×8; neighbours 7 Cl at 2.31–3.23 Å
Hg ×2; neighbours 6 Cl at 2.29–3.18 Å
Cl ×4; neighbours 3 Hg at 2.29–3.23 Å
Cl ×8; neighbours 3 Hg at 2.32–3.17 Å, 1 K at 3.49 Å
Cl ×2; neighbours 4 Hg at 3.02 Å, 2 K at 3.19 Å
Cl ×8; neighbours 3 Hg at 2.31–3.21 Å, 1 K at 3.60 Å
Volume 453.8 Å³ per formula unit, formation energy -1597 kJ/mol

K2HgCl4 polymorphs (±1.1 kcal/mol)

a) Pnma, 216.9 Å³ per formula unit, energy above the lowest 13.7 kcal/mol
   K: 8 Cl at 3.08–3.70 Å
   K: 8 Cl at 3.08–3.73 Å
   Hg: 4 Cl at 2.30–3.01 Å
   Cl: 1 Hg at 2.30 Å, 4 K at 3.33–3.73 Å
   Cl: 4 K at 3.08 Å
   Cl: 2 Hg at 2.86–3.01 Å, 4 K at 3.08 Å

b) Pbam, 195.9 Å³ per formula unit, energy above the lowest 0.0 kcal/mol
   K: 7 Cl at 3.11–3.22 Å
   Hg: 6 Cl at 2.42–2.89 Å
   Cl: 2 Hg at 2.89 Å, 3 K at 3.11–3.22 Å
   Cl: 1 Hg at 2.42 Å, 4 K at 3.11 Å